Crystal structures (computed, from a machine-learned potential, ±0.07 eV per atom)

UH2CO3F3
Space group C2/c (No. 15), 80 atoms in the conventional cell
Cell: a = 17.245 Å, b = 6.019 Å, c = 8.574 Å, β = 95.66 °
U ×8 at 0.1726 0.8850 0.1306; neighbours 6 F at 2.26–2.42 Å, 3 O at 2.43 Å
H ×8 at 0.0844 0.4514 0.1937; neighbours 1 O at 0.97 Å
H ×8 at 0.1344 0.5206 0.3463; neighbours 1 O at 0.97 Å
C ×8 at 0.4963 0.3852 0.9602; neighbours 2 O at 1.24–1.26 Å, 1 C at 1.54 Å
O ×8 at 0.0517 0.7547 0.9873; neighbours 1 C at 1.24 Å, 1 U at 2.44 Å
O ×8 at 0.0658 0.1503 0.1265; neighbours 1 C at 1.26 Å, 1 U at 2.44 Å
O ×8 at 0.1079 0.5792 0.2495; neighbours 2 H at 0.97 Å, 1 U at 2.43 Å
F ×8 at 0.2331 0.2052 0.2083; neighbours 2 U at 2.26–2.30 Å
F ×8 at 0.2037 0.5919 0.9795; neighbours 2 U at 2.28–2.42 Å
F ×8 at 0.1545 0.0455 0.8883; neighbours 2 U at 2.28–2.30 Å
Volume 110.7 Å³ per formula unit, formation energy -24.37 eV per formula unit

VH4C4O6F
Space group P2_1/c (No. 14), 32 atoms in the conventional cell
Cell: a = 3.850 Å, b = 11.122 Å, c = 7.809 Å, β = 104.26 °
V ×2 at 0.0000 0.5000 0.5000; neighbours 2 F at 1.93 Å, 4 O at 1.97–2.00 Å
H ×4 at 0.8702 0.7305 0.5159; neighbours 1 O at 0.99 Å
H ×4 at 0.2156 0.6985 0.6841; neighbours 1 O at 0.98 Å
C ×4 at 0.6718 0.9728 0.6158; neighbours 1 O at 1.26 Å, 2 C at 1.46 Å
C ×4 at 0.5282 0.5833 0.9440; neighbours 1 O at 1.25 Å, 2 C at 1.46 Å
O ×4 at 0.0360 0.6685 0.5811; neighbours 2 H at 0.98 Å, 1 V at 1.97 Å
O ×4 at 0.8862 0.9351 0.7535; neighbours 1 C at 1.26 Å, 1 V at 2.00 Å
O ×4 at 0.5643 0.6838 0.8800; neighbours 1 C at 1.25 Å
F ×2 at 0.5000 0.5000 0.5000; neighbours 2 V at 1.93 Å
Volume 162.1 Å³ per formula unit, formation energy -18.79 eV per formula unit

C3H10F6Sb2
Space group P2_1/c (No. 14), 168 atoms in the conventional cell
Cell: a = 6.984 Å, b = 11.007 Å, c = 25.708 Å, β = 104.53 °
Sb ×4 at 0.3063 0.1447 0.5710; neighbours 1 H at 1.67 Å, 3 C at 2.10 Å
Sb ×4 at 0.0041 0.8806 0.1689; neighbours 1 H at 1.66 Å, 3 C at 2.10 Å
Sb ×4 at 0.4956 0.3568 0.7290; neighbours 6 F at 1.87–1.89 Å
Sb ×4 at 0.2839 0.7296 0.5370; neighbours 6 F at 1.87–1.89 Å
H ×4 at 0.1940 0.0838 0.5119; neighbours 1 Sb at 1.67 Å
H ×4 at 0.2366 0.8738 0.1638; neighbours 1 Sb at 1.66 Å
H ×4 at 0.6030 0.9991 0.5660; neighbours 1 C at 1.09 Å
H ×4 at 0.6078 0.0311 0.6347; neighbours 1 C at 1.09 Å
H ×4 at 0.6973 0.1413 0.5952; neighbours 1 C at 1.09 Å
H ×4 at 0.0231 0.0413 0.6073; neighbours 1 C at 1.09 Å
H ×4 at 0.0940 0.1823 0.6414; neighbours 1 C at 1.09 Å
H ×4 at 0.2462 0.0508 0.6599; neighbours 1 C at 1.09 Å
H ×4 at 0.2600 0.3755 0.5933; neighbours 1 C at 1.09 Å
H ×4 at 0.2200 0.3572 0.5222; neighbours 1 C at 1.09 Å
H ×4 at 0.4651 0.3611 0.5640; neighbours 1 C at 1.09 Å
H ×4 at 0.8716 0.8809 0.2563; neighbours 1 C at 1.09 Å
H ×4 at 0.1370 0.8703 0.2746; neighbours 1 C at 1.09 Å
H ×4 at 0.0187 0.0133 0.2553; neighbours 1 C at 1.09 Å
H ×4 at 0.7380 0.7063 0.1613; neighbours 1 C at 1.09 Å
H ×4 at 0.8154 0.7156 0.1003; neighbours 1 C at 1.09 Å
H ×4 at 0.9707 0.6421 0.1578; neighbours 1 C at 1.09 Å
H ×4 at 0.8582 0.1003 0.1421; neighbours 1 C at 1.09 Å
H ×4 at 0.9201 0.0299 0.0855; neighbours 1 C at 1.08 Å
H ×4 at 0.6992 0.9875 0.1039; neighbours 1 C at 1.09 Å
C ×4 at 0.5906 0.0693 0.5948; neighbours 3 H at 1.09 Å, 1 Sb at 2.10 Å
C ×4 at 0.1461 0.0987 0.6271; neighbours 3 H at 1.09 Å, 1 Sb at 2.10 Å
C ×4 at 0.3136 0.3337 0.5614; neighbours 3 H at 1.09 Å, 1 Sb at 2.10 Å
C ×4 at 0.0087 0.9156 0.2494; neighbours 3 H at 1.09 Å, 1 Sb at 2.10 Å
C ×4 at 0.8642 0.7142 0.1439; neighbours 3 H at 1.09 Å, 1 Sb at 2.10 Å
C ×4 at 0.8513 0.0177 0.1186; neighbours 3 H at 1.08 Å, 1 Sb at 2.10 Å
F ×4 at 0.7614 0.3304 0.7662; neighbours 1 Sb at 1.88 Å
F ×4 at 0.5281 0.2477 0.6751; neighbours 1 Sb at 1.89 Å
F ×4 at 0.4610 0.4652 0.7822; neighbours 1 Sb at 1.88 Å
F ×4 at 0.2295 0.3804 0.6905; neighbours 1 Sb at 1.89 Å
F ×4 at 0.4165 0.2279 0.7662; neighbours 1 Sb at 1.87 Å
F ×4 at 0.5740 0.4840 0.6908; neighbours 1 Sb at 1.87 Å
F ×4 at 0.5009 0.8060 0.5188; neighbours 1 Sb at 1.89 Å
F ×4 at 0.0612 0.6603 0.5544; neighbours 1 Sb at 1.88 Å
F ×4 at 0.4488 0.6722 0.6011; neighbours 1 Sb at 1.87 Å
F ×4 at 0.3267 0.5884 0.5013; neighbours 1 Sb at 1.87 Å
F ×4 at 0.1182 0.7883 0.4721; neighbours 1 Sb at 1.89 Å
F ×4 at 0.2388 0.8738 0.5716; neighbours 1 Sb at 1.88 Å
Volume 239.1 Å³ per formula unit, formation energy -19.96 eV per formula unit

C4H9F3Si
Space group P2_1/m (No. 11), 34 atoms in the conventional cell
Cell: a = 6.137 Å, b = 9.215 Å, c = 6.284 Å, β = 104.11 °
Si ×2 at 0.6987 0.2500 0.2771; neighbours 4 C at 1.85–1.94 Å
H ×4 at 0.8588 0.0767 0.0617; neighbours 1 C at 1.09 Å
H ×4 at 0.7609 0.9854 0.2674; neighbours 1 C at 1.09 Å
H ×4 at 0.0192 0.0801 0.3360; neighbours 1 C at 1.09 Å
H ×2 at 0.3810 0.2500 0.9521; neighbours 1 C at 1.09 Å
H ×4 at 0.3126 0.3461 0.1695; neighbours 1 C at 1.09 Å
C ×2 at 0.7006 0.2500 0.5857; neighbours 3 F at 1.35 Å, 1 Si at 1.94 Å
C ×4 at 0.8485 0.0821 0.2324; neighbours 3 H at 1.09 Å, 1 Si at 1.86 Å
C ×2 at 0.3979 0.2500 0.1290; neighbours 3 H at 1.09 Å, 1 Si at 1.85 Å
F ×4 at 0.5955 0.1329 0.6460; neighbours 1 C at 1.36 Å
F ×2 at 0.9099 0.2500 0.7196; neighbours 1 C at 1.35 Å
Volume 172.3 Å³ per formula unit, formation energy -10.23 eV per formula unit


CH4N2O polymorphs (±7 meV/atom)

A) P-42_1m, 71.2 Å³ per formula unit, energy above the lowest 0 meV/atom; a = 5.532 Å, c = 4.654 Å
   H: 1 N at 1.01 Å
   C: 1 O at 1.26 Å, 2 N at 1.34 Å
   N: 2 H at 1.01 Å, 1 C at 1.34 Å
   O: 1 C at 1.26 Å

B) P4_12_12, 75.4 Å³ per formula unit, energy above the lowest 91 meV/atom; a = 7.258 Å, c = 17.170 Å
   H: 1 N at 1.01–1.06 Å
   C: 0 to 3 O at 1.26–1.30 Å, 0 to 3 N at 1.28–1.46 Å
   N: 1 to 3 H at 1.01–1.06 Å, 1 C at 1.28–1.46 Å
   O: 1 C at 1.26–1.30 Å

C) P-42_1m, 70.9 Å³ per formula unit, energy above the lowest 0 meV/atom; a = 5.521 Å, c = 4.654 Å
   H: 1 N at 1.01 Å
   C: 1 O at 1.26 Å, 2 N at 1.34 Å
   N: 2 H at 1.01 Å, 1 C at 1.34 Å
   O: 1 C at 1.26 Å

D) P4/nmm, 70.0 Å³ per formula unit, energy above the lowest 38 meV/atom; a = 5.036 Å, c = 5.519 Å
   H: 1 N at 1.03 Å
   C: 1 N at 1.20 Å, 1 O at 1.20 Å
   N: 0 to 1 C at 1.20 Å, 0 to 4 H at 1.03 Å
   O: 1 C at 1.20 Å


MgH16C4N2S4O16F12 polymorphs

1) P1, 760.1 Å³ per formula unit, energy above the lowest 10 meV/atom; a = 6.942 Å, b = 12.736 Å, c = 17.210 Å, α = 90.0 °, β = 90.0 °, γ = 87.5 °
   Mg: 6 O at 1.97–2.49 Å
   H: 0 to 1 O at 0.97–1.01 Å, 0 to 1 C at 1.08 Å, 0 to 1 F at 0.95 Å, 0 to 1 S at 1.34 Å
   C: 0 to 1 H at 1.08 Å, 2 to 3 F at 1.29–1.34 Å
   S: 0 to 3 O at 1.46–1.71 Å, 0 to 1 H at 1.34 Å, 0 to 1 N at 1.72 Å
   N: 1 O at 1.21 Å, 1 S at 1.72 Å
   O: 0 to 2 H at 0.97–1.01 Å, 0 to 1 O at 1.21 Å, 0 to 1 S at 1.46–1.71 Å, 0 to 1 Mg at 1.97–2.49 Å, 0 to 1 N at 1.21 Å
   F: 0 to 1 C at 1.29–1.34 Å, 0 to 1 H at 0.95 Å
2) P1, 736.6 Å³ per formula unit, energy above the lowest 0 meV/atom; a = 7.558 Å, b = 12.074 Å, c = 16.147 Å, α = 90.3 °, β = 91.2 °, γ = 90.0 °
   Mg: 6 O at 1.99–2.47 Å
   H: 0 to 1 F at 0.95 Å, 0 to 1 O at 0.96–0.99 Å, 0 to 1 C at 1.08 Å, 0 to 1 S at 1.35 Å
   C: 0 to 1 H at 1.08 Å, 2 to 3 F at 1.28–1.34 Å
   S: 0 to 3 O at 1.47–1.62 Å, 0 to 1 H at 1.35 Å, 0 to 1 N at 1.74–1.76 Å
   N: 1 O at 1.20 Å, 1 S at 1.74–1.76 Å
   O: 0 to 2 H at 0.96–0.99 Å, 0 to 1 O at 1.20 Å, 0 to 1 Mg at 1.99–2.47 Å, 0 to 1 S at 1.47–1.62 Å, 0 to 1 N at 1.20 Å
   F: 0 to 1 C at 1.28–1.34 Å, 0 to 1 H at 0.95 Å